## Relaxed crystal structures (calculated, ±1.2 kcal/mol per atom)

### DyH4I3O11
Space group P-1 (No. 2), 38 atoms in the conventional cell
Cell: a = 7.033 Å, b = 7.340 Å, c = 10.515 Å, α = 95.09 °, β = 105.26 °, γ = 109.81 °
Dy ×2 at 0.8922 0.5843 0.2124; neighbours 8 O at 2.34–2.41 Å
H ×2 at 0.8704 0.7479 0.6001; neighbours 1 O at 0.97 Å
H ×2 at 0.8018 0.9255 0.6134; neighbours 1 O at 0.97 Å
H ×2 at 0.7756 0.9178 0.1539; neighbours 1 O at 0.97 Å
H ×2 at 0.2818 0.0921 0.7117; neighbours 1 O at 0.98 Å
I ×2 at 0.7246 0.2732 0.4537; neighbours 3 O at 1.79–1.82 Å
I ×2 at 0.7174 0.6374 0.8336; neighbours 3 O at 1.81 Å
I ×2 at 0.6903 0.1468 0.9284; neighbours 3 O at 1.80 Å
O ×2 at 0.2475 0.2166 0.3916; neighbours 2 H at 0.97 Å
O ×2 at 0.8551 0.2778 0.0975; neighbours 1 I at 1.81 Å, 1 Dy at 2.35 Å
O ×2 at 0.0949 0.8500 0.1352; neighbours 1 I at 1.80 Å, 1 Dy at 2.35 Å
O ×2 at 0.3729 0.0982 0.0324; neighbours 1 I at 1.81 Å
O ×2 at 0.7061 0.5344 0.9826; neighbours 1 I at 1.81 Å, 1 Dy at 2.35 Å
O ×2 at 0.2357 0.5619 0.2515; neighbours 1 I at 1.82 Å, 1 Dy at 2.41 Å
O ×2 at 0.5655 0.4436 0.2534; neighbours 1 I at 1.81 Å, 1 Dy at 2.35 Å
O ×2 at 0.0762 0.6246 0.6285; neighbours 1 I at 1.82 Å, 1 Dy at 2.38 Å
O ×2 at 0.1077 0.8012 0.4164; neighbours 1 I at 1.81 Å, 1 Dy at 2.34 Å
O ×2 at 0.4304 0.9631 0.6547; neighbours 1 I at 1.79 Å
O ×2 at 0.2208 0.1487 0.7704; neighbours 2 H at 0.97 Å, 1 Dy at 2.36 Å
Volume 241.6 Å³ per formula unit, formation energy −488 kcal/mol

---

### Eu2AgAl3
Space group R-3m (No. 166), 18 atoms in the conventional cell
Cell: a = 5.714 Å, c = 14.106 Å
Eu ×6 at 0.6667 0.3333 0.2101; neighbours 9 Al at 3.34–3.39 Å, 3 Ag at 3.36 Å, 4 Eu at 3.48–3.52 Å
Al ×9 at 0.5000 0.5000 0.0000; neighbours 4 Al at 2.86 Å, 2 Ag at 2.87 Å, 6 Eu at 3.34–3.39 Å
Ag ×3 at 0.3333 0.6667 0.1667; neighbours 6 Al at 2.87 Å, 6 Eu at 3.36 Å
Volume 133.0 Å³ per formula unit, formation energy −47 kcal/mol

---

### Ti2MoIr
Space group Fm-3m (No. 225), 16 atoms in the conventional cell
Cell: a = 6.212 Å
Ti ×8 at 0.2500 0.2500 0.2500; neighbours 4 Ir at 2.69 Å, 4 Mo at 2.69 Å, 6 Ti at 3.11 Å
Mo ×4 at 0.5000 0.5000 0.0000; neighbours 8 Ti at 2.69 Å, 6 Ir at 3.11 Å
Ir ×4 at 0.5000 0.5000 0.5000; neighbours 8 Ti at 2.69 Å, 6 Mo at 3.11 Å
Volume 59.9 Å³ per formula unit, formation energy −54 kcal/mol

---

### K4Ti2C8O23
Space group P2_1/c (No. 14), 148 atoms in the conventional cell
Cell: a = 11.135 Å, b = 13.899 Å, c = 13.381 Å, β = 98.17 °
K ×4 at 0.7792 0.6119 0.3748; neighbours 9 O at 2.66–3.23 Å
K ×4 at 0.0124 0.8636 0.4545; neighbours 11 O at 2.74–3.52 Å
K ×4 at 0.5241 0.6887 0.7275; neighbours 9 O at 2.61–3.44 Å
K ×4 at 0.7075 0.9642 0.5438; neighbours 9 O at 2.60–3.44 Å
Ti ×4 at 0.1253 0.6012 0.3932; neighbours 6 O at 1.82–2.08 Å
Ti ×4 at 0.9841 0.6327 0.5988; neighbours 6 O at 1.81–2.10 Å
C ×4 at 0.1468 0.5520 0.1892; neighbours 2 O at 1.23–1.28 Å, 1 C at 1.54 Å
C ×4 at 0.2270 0.8973 0.1913; neighbours 2 O at 1.22–1.30 Å, 1 C at 1.54 Å
C ×4 at 0.7933 0.7516 0.1582; neighbours 2 O at 1.23–1.29 Å, 1 C at 1.55 Å
C ×4 at 0.8424 0.8092 0.2541; neighbours 2 O at 1.23–1.27 Å, 1 C at 1.55 Å
C ×4 at 0.2167 0.7873 0.1769; neighbours 2 O at 1.22–1.29 Å, 1 C at 1.54 Å
C ×4 at 0.3495 0.6851 0.4851; neighbours 2 O at 1.22–1.30 Å, 1 C at 1.55 Å
C ×4 at 0.0118 0.9257 0.6922; neighbours 2 O at 1.23–1.29 Å, 1 C at 1.54 Å
C ×4 at 0.2812 0.7691 0.4264; neighbours 2 O at 1.23–1.28 Å, 1 C at 1.55 Å
O ×4 at 0.1081 0.7397 0.6419; neighbours 1 C at 1.29 Å, 1 Ti at 2.06 Å, 1 K at 3.10 Å
O ×4 at 0.0134 0.6507 0.4706; neighbours 2 Ti at 1.81–1.86 Å, 2 K at 2.79–2.97 Å
O ×4 at 0.1260 0.5583 0.6604; neighbours 1 C at 1.30 Å, 1 Ti at 1.97 Å, 1 K at 2.66 Å
O ×4 at 0.9352 0.6401 0.7448; neighbours 1 C at 1.27 Å, 1 Ti at 2.10 Å, 1 K at 2.82 Å
O ×4 at 0.8493 0.7312 0.5822; neighbours 1 C at 1.29 Å, 1 Ti at 2.02 Å, 2 K at 3.23 Å
O ×4 at 0.9912 0.6122 0.2758; neighbours 1 C at 1.29 Å, 1 Ti at 2.01 Å, 1 K at 2.87 Å
O ×4 at 0.2832 0.6084 0.4842; neighbours 1 C at 1.30 Å, 1 Ti at 1.99 Å
O ×4 at 0.1782 0.7435 0.3788; neighbours 1 C at 1.28 Å, 1 Ti at 2.08 Å, 1 K at 2.78 Å
O ×4 at 0.2113 0.5629 0.2753; neighbours 1 C at 1.28 Å, 1 Ti at 2.03 Å
O ×4 at 0.1089 0.4755 0.4265; neighbours 2 Ti at 1.82 Å, 1 K at 3.03 Å
O ×4 at 0.3067 0.7370 0.1940; neighbours 1 C at 1.22 Å, 1 K at 2.61 Å
O ×4 at 0.7083 0.6958 0.1598; neighbours 1 C at 1.23 Å, 3 K at 2.71–3.10 Å
O ×4 at 0.7916 0.8019 0.3300; neighbours 1 C at 1.23 Å, 3 K at 2.72–3.10 Å
O ×4 at 0.4528 0.8063 0.0286; neighbours 1 C at 1.22 Å, 1 K at 2.67 Å
O ×4 at 0.3217 0.9375 0.2246; neighbours 1 C at 1.22 Å, 3 K at 2.85–3.44 Å
O ×4 at 0.1795 0.5251 0.1099; neighbours 1 C at 1.23 Å, 3 K at 2.70–3.13 Å
O ×4 at 0.9348 0.5547 0.1202; neighbours 1 C at 1.23 Å, 3 K at 2.60–2.93 Å
O ×4 at 0.3233 0.8507 0.4312; neighbours 1 C at 1.23 Å, 2 K at 2.62–3.52 Å
O ×4 at 0.5224 0.5697 0.3779; neighbours 1 O at 1.20 Å, 1 K at 2.93 Å
O ×4 at 0.4615 0.4982 0.3779; neighbours 1 O at 1.20 Å, 1 K at 2.97 Å
O ×4 at 0.5442 0.8213 0.4425; neighbours 2 K at 2.86–2.90 Å
O ×4 at 0.4618 0.5944 0.1598; neighbours 1 O at 1.20 Å, 2 K at 3.20–3.43 Å
O ×4 at 0.5261 0.0149 0.3733; neighbours 1 O at 1.20 Å, 3 K at 2.91–3.44 Å
Volume 512.5 Å³ per formula unit, formation energy −1313 kcal/mol